## Relaxed crystal structures (computed, ±0.05 eV/atom)

### CdN
Space group Pm-3m (No. 221), 2 atoms in the conventional cell
Cell: a = 2.942 Å
Cd ×1 at 0.0000 0.0000 0.0000
N ×1 at 0.5000 0.5000 0.5000
Volume 25.5 Å³ per formula unit, formation energy 1.317 eV/atom
Same arrangement of atoms: MnS, RbF, ThSe, InSb

### MgEu2S4
Space group I-42d (No. 122), 28 atoms in the conventional cell
Cell: a = 8.167 Å, c = 8.591 Å
Eu ×8 at 0.6300 0.7500 0.1250
Mg ×4 at 0.5000 0.5000 0.5000
S ×16 at 0.5682 0.6963 0.8096
Volume 143.3 Å³ per formula unit, formation energy -1.853 eV/atom
Same arrangement of atoms: CdLa2S4, MgHo2S4, MgLa2Se4, CdSm2S4

### Li2Ni3MnO8
Space group C2/m (No. 12), 28 atoms in the conventional cell
Cell: a = 10.028 Å, b = 5.584 Å, c = 5.596 Å, β = 123.78 °
Li ×4 at 0.1348 0.0000 0.8905
Mn ×2 at 0.0000 0.5000 0.5000
Ni ×4 at 0.2500 0.2500 0.5000
Ni ×2 at 0.5000 0.0000 0.0000
O ×4 at 0.2751 0.0000 0.7502
O ×4 at 0.2713 0.0000 0.2990
O ×8 at 0.4982 0.2245 0.7492
Volume 130.2 Å³ per formula unit, formation energy -1.520 eV/atom

### CrFe11Si4
Space group R-3m (No. 166), 48 atoms in the conventional cell
Cell: a = 3.963 Å, c = 38.850 Å
Cr ×3 at 0.6667 0.3333 0.3333
Fe ×6 at 0.3333 0.6667 0.2296
Fe ×6 at 0.6667 0.3333 0.1458
Fe ×6 at 0.0000 0.0000 0.0616
Fe ×6 at 0.0000 0.0000 0.3133
Fe ×6 at 0.0000 0.0000 0.2497
Fe ×3 at 0.3333 0.6667 0.1667
Si ×6 at 0.6667 0.3333 0.2085
Si ×6 at 0.3333 0.6667 0.0419
Volume 176.2 Å³ per formula unit, formation energy -0.209 eV/atom

### Ba2Sr6Co5Cu3O24
Space group P1 (No. 1), 40 atoms in the conventional cell
Cell: a = 7.677 Å, b = 7.719 Å, c = 7.738 Å, α = 89.92 °, β = 90.00 °, γ = 89.97 °
Ba ×1 at 0.7526 0.2494 0.7547
Ba ×1 at 0.7527 0.7497 0.2454
Sr ×1 at 0.2453 0.2492 0.7596
Sr ×1 at 0.2461 0.7495 0.7577
Sr ×1 at 0.7551 0.7493 0.7583
Sr ×1 at 0.2460 0.2494 0.2423
Sr ×1 at 0.2453 0.7498 0.2402
Sr ×1 at 0.7552 0.2491 0.2418
Co ×1 at 0.4968 0.4997 0.0001
Co ×1 at 0.0026 0.9873 0.5006
Co ×1 at 0.0020 0.4873 0.4995
Co ×1 at 0.4973 0.9998 0.5000
Co ×1 at 0.4960 0.5001 0.5001
Cu ×1 at 0.0011 0.0004 0.0004
Cu ×1 at 1.0000 0.5003 0.9997
Cu ×1 at 0.4992 0.9998 0.0001
O ×1 at 0.0078 0.0006 0.7437
O ×1 at 0.0029 0.5096 0.7453
O ×1 at 0.4938 0.9974 0.7277
O ×1 at 0.4965 0.5003 0.7605
O ×1 at 0.0029 0.0093 0.2571
O ×1 at 0.0085 0.5010 0.2539
O ×1 at 0.4968 0.0034 0.2724
O ×1 at 0.4930 0.5001 0.2394
O ×1 at 0.2522 1.0000 0.0019
O ×1 at 0.2525 0.5004 0.9974
O ×1 at 0.7480 0.9997 0.9989
O ×1 at 0.7446 0.4993 0.0017
O ×1 at 0.2424 0.0023 0.4979
O ×1 at 0.2391 0.5005 0.5022
O ×1 at 0.7593 0.9992 0.5017
O ×1 at 0.7631 0.4998 0.4984
O ×1 at 0.0062 0.2515 0.0041
O ×1 at 0.0059 0.7507 0.9958
O ×1 at 0.4942 0.2506 0.0054
O ×1 at 0.4948 0.7491 0.9944
O ×1 at 0.0047 0.2526 0.4991
O ×1 at 0.0059 0.7522 0.5007
O ×1 at 0.4959 0.2682 0.4970
O ×1 at 0.4956 0.7319 0.5028
Volume 458.6 Å³ per formula unit, formation energy -1.730 eV/atom

### LiInI4O12
Space group P-1 (No. 2), 18 atoms in the conventional cell
Cell: a = 4.839 Å, b = 6.496 Å, c = 8.548 Å, α = 85.29 °, β = 89.86 °, γ = 88.86 °
Li ×1 at 0.5000 0.0000 0.5000
In ×1 at 0.5000 0.5000 0.5000
I ×2 at 0.5174 0.8026 0.1585
I ×2 at 0.0099 0.2810 0.2415
O ×2 at 0.7449 0.6210 0.0733
O ×2 at 0.7045 0.0375 0.1069
O ×2 at 0.2163 0.4884 0.3106
O ×2 at 0.2177 0.0644 0.3146
O ×2 at 0.6409 0.7657 0.3634
O ×2 at 0.7519 0.2703 0.3964
Volume 267.8 Å³ per formula unit, formation energy -0.765 eV/atom

---

## Relaxed crystal structure (±3 kJ/mol per atom)

MgFeF5
Space group C2/c (No. 15), 28 atoms in the conventional cell
Cell: a = 8.417 Å, b = 6.072 Å, c = 7.371 Å, β = 116.48 °
Mg ×4 at 0.0000 0.5282 0.2500
Fe ×4 at 0.0000 0.0000 0.0000
F ×4 at 0.5000 0.6187 0.7500
F ×8 at 0.2474 0.9595 0.6362
F ×8 at 0.0235 0.6965 0.9527
Volume 84.3 Å³ per formula unit, formation energy -2084 kJ/mol